# Relaxed crystal structure (computed, ±0.7 kcal/mol per atom)

Li4Mn3O7
Space group P-1 (No. 2), 28 atoms in the conventional cell
Cell: a = 2.934 Å, b = 7.679 Å, c = 11.064 Å, α = 80.63 °, β = 83.80 °, γ = 83.93 °
Li ×2 at 0.6443 0.1634 0.9338
Li ×2 at 0.8567 0.5776 0.2013
Li ×1 at 0.0000 0.0000 0.5000
Li ×2 at 0.4316 0.2844 0.3557
Li ×1 at 0.5000 0.5000 0.0000
Mn ×2 at 0.9581 0.7738 0.8627
Mn ×2 at 0.2114 0.6422 0.4267
Mn ×2 at 0.3836 0.0666 0.7151
O ×2 at 0.3964 0.9415 0.8825
O ×2 at 0.4845 0.3721 0.1733
O ×2 at 0.5778 0.8220 0.4540
O ×2 at 0.7365 0.2492 0.7448
O ×2 at 0.9148 0.6895 0.0234
O ×2 at 0.9902 0.1076 0.3117
O ×2 at 0.1547 0.5373 0.5983
Volume 121.7 Å³ per formula unit, formation energy -701 kcal/mol